# Crystal structure (computed, ±0.05 eV/atom)

HoAuGe
Space group F-43m (No. 216), 12 atoms in the conventional cell
Cell: a = 6.418 Å
Ho ×4 at 0.0000 0.0000 0.0000
Ge ×4 at 0.5000 0.0000 0.0000
Au ×4 at 0.7500 0.2500 0.2500
Volume 66.1 Å³ per formula unit, formation energy -0.772 eV/atom